Mixtures of solids and their lowest-energy products at 0 K (computed, machine-learned potential)

2 TiCl4 + W → 2 TiCl3 + WCl2   -8 ± 5 kcal/mol
Nd2Te3 + 3 Ba → 2 Nd + 3 BaTe   -92 ± 7 kcal/mol
Yb2O3 + Pb: no products of lower energy found
LuI3 + MnI2: no products of lower energy found
Nb2O5 + Au2O3: no products of lower energy found
2 InI3 + 3 Ba → 2 In + 3 BaI2   -331 ± 5 kcal/mol

---

TiCl4 + SbCl3: no products of lower energy found

MgF2 + LaF3: no products of lower energy found

LuBr3 + PBr3: no products of lower energy found

ReS2 + Cr2S3: no products of lower energy found

---

VCl5 + GaCl3: no products of lower energy found

HoF3 + Tm: no products of lower energy found

3 HgCl2 + 2 Pr ⟶ 3 Hg + 2 PrCl3
Formation energies (eV): HgCl2 -2.38; Pr 0.00; Hg 0.00; PrCl3 -10.79.
ΔE = 3×(0.00) + 2×(-10.79) − 3×(-2.38) − 2×(0.00) = -14.44 ± 0.2 eV

Sm2O3 + Hf: no products of lower energy found

Dy2Te3 + 2 Tm ⟶ Dy + DyTe + 2 TmTe
Formation energies (eV): Dy2Te3 -8.27; Tm 0.00; Dy 0.00; DyTe -3.15; TmTe -3.18.
ΔE = 1×(0.00) + 1×(-3.15) + 2×(-3.18) − 1×(-8.27) − 2×(0.00) = -1.24 ± 0.3 eV

PBr3 + AsBr3: no products of lower energy found

ZrO2 + 2 Ca ⟶ Zr + 2 CaO
Formation energies (eV): ZrO2 -11.399; Ca 0.000; Zr 0.000; CaO -6.584.
ΔE = 1×(0.000) + 2×(-6.584) − 1×(-11.399) − 2×(0.000) ≈ -1.77 ± 0.1 eV

SiO2 + GeO2: no products of lower energy found

SbI3 + MnI2: no products of lower energy found

GaCl3 + Ac ⟶ Ga + AcCl3
Formation energies (eV): GaCl3 -5.41; Ac 0.00; Ga 0.00; AcCl3 -11.49.
ΔE = 1×(0.00) + 1×(-11.49) − 1×(-5.41) − 1×(0.00) = -6.08 ± 0.1 eV

---

VCl5 + SnCl2 -> SnCl4 + VCl3   -49 ± 1.5 kcal/mol
Tl2Te + Bi: no products of lower energy found
ZrSe2 + Pb: no products of lower energy found
RuF3 + Ga -> Ru + GaF3   -119 ± 2 kcal/mol
BaBr2 + Tl: no products of lower energy found
UCl6 + 2 Cu -> 2 CuCl + UCl4   -51 ± 4 kcal/mol
P2S3 + 2 Lu -> 2 P + Lu2S3   -245 ± 6 kcal/mol
Yb2S3 + Al2S3: no products of lower energy found
DyN + Ho -> Dy + HoN   -2 ± 6 kcal/mol
BeTe + MoTe2: no products of lower energy found